## Lowest-energy products of mixtures of solids, 0 K (calculated)

BaI2 + ErI3: no products of lower energy found
LiBr + Pm: no products of lower energy found
4 EuO + 8 Al = 3 EuAl2 + EuAl2O4   -70 ± 7 kcal/mol
TbCl3 + Au: no products of lower energy found

---

## Coordination of Ba by I alone, 230 crystal sites

neighbours  share
6           8%
7           16%
8           57%
9           13%
10          4%
other       1%

---

## Lowest-energy products of mixtures of solids, 0 K

BaI2 + Ga: no products of lower energy found

ZrCl4 + 4 Li = Zr + 4 LiCl
Formation energies (kcal/mol): ZrCl4 -236; Li 0; Zr 0; LiCl -98.
ΔE = 1×(0) + 4×(-98) − 1×(-236) − 4×(0) = -156 ± 4 kcal/mol

2 HI + Mg = H2 + MgI2
Formation energies (kcal/mol): HI 0; Mg 0; H2 0; MgI2 -88.
ΔE = 1×(0) + 1×(-88) − 2×(0) − 1×(0) = -88 ± 6 kcal/mol

PbSe2 + 2 Be = Pb + 2 BeSe
Formation energies (kcal/mol): PbSe2 -22.3; Be 0.0; Pb 0.0; BeSe -48.6.
ΔE = 1×(0.0) + 2×(-48.6) − 1×(-22.3) − 2×(0.0) ≈ -75 ± 4 kcal/mol

TcF4 + Pd: no products of lower energy found

RhCl3 + Bi = Rh + BiCl3
Formation energies (kcal/mol): RhCl3 -74; Bi 0; Rh 0; BiCl3 -93.
ΔE = 1×(0) + 1×(-93) − 1×(-74) − 1×(0) = -19 ± 2 kcal/mol

La2S3 + Mg = 2 LaS + MgS
Formation energies (kcal/mol): La2S3 -287; Mg 0; LaS -110; MgS -81.
ΔE = 2×(-110) + 1×(-81) − 1×(-287) − 1×(0) = -14 ± 5 kcal/mol

CCl4 + Ti = C + TiCl4
Formation energies (kcal/mol): CCl4 -34; Ti 0; C 0; TiCl4 -198.
ΔE = 1×(0) + 1×(-198) − 1×(-34) − 1×(0) = -164 ± 3 kcal/mol

TcS2 + Tl2S: no products of lower energy found

Er2S3 + Cd: no products of lower energy found

---

## Reaction energies between solids at 0 K

2 BaI2 + ZrCl4 ⟶ 2 BaCl2 + ZrI4   -5 ± 1.8 kcal/mol
SrSe + BaO ⟶ SrO + BaSe   -10 ± 3 kcal/mol
Cs2O + BaTe ⟶ Cs2Te + BaO   -39 ± 3 kcal/mol

---

## Lowest-energy products of mixtures of solids, 0 K

BaI2 + PI3: no products of lower energy found

AlF3 + LaF3: no products of lower energy found

WCl6 + 2 Al ⟶ W + 2 AlCl3
Formation energies (eV): WCl6 -6.353; Al 0.000; W 0.000; AlCl3 -7.366.
ΔE = 1×(0.000) + 2×(-7.366) − 1×(-6.353) − 2×(0.000) ≈ -8.38 ± 0.18 eV

2 P2Se5 + In2Se3 ⟶ 3 Se + PSe + In2P3Se9
Formation energies (eV): P2Se5 -0.267; In2Se3 -3.296; Se 0.000; PSe -0.178; In2P3Se9 -4.745.
ΔE = 3×(0.000) + 1×(-0.178) + 1×(-4.745) − 2×(-0.267) − 1×(-3.296) ≈ -1.09 ± 0.7 eV

PtTe2 + OsTe2: no products of lower energy found

Rb2O + SrO: no products of lower energy found

In2Te3 + 3 Sr ⟶ 2 In + 3 SrTe
Formation energies (eV): In2Te3 -1.967; Sr 0.000; In 0.000; SrTe -4.043.
ΔE = 2×(0.000) + 3×(-4.043) − 1×(-1.967) − 3×(0.000) ≈ -10.16 ± 0.3 eV

3 Np2O5 + 10 Pm ⟶ 6 Np + 5 Pm2O3
Formation energies (eV): Np2O5 -22.54; Pm 0.00; Np 0.00; Pm2O3 -19.01.
ΔE = 6×(0.00) + 5×(-19.01) − 3×(-22.54) − 10×(0.00) = -27.43 ± 0.6 eV

Li2O + Re: no products of lower energy found

CO2 + Np2O5: no products of lower energy found

---

## Crystal structures (±1.2 kcal/mol per atom)

### Ba4Cu3IO12
Space group Im-3m (No. 229), 40 atoms in the conventional cell
Cell: a = 8.034 Å
Ba ×8; neighbours 12 O at 2.84 Å
Cu ×6; neighbours 6 O at 2.01–2.15 Å
I ×2; neighbours 6 O at 1.87 Å
O ×12; neighbours 2 Cu at 2.01 Å, 4 Ba at 2.84 Å
O ×12; neighbours 1 I at 1.87 Å, 1 Cu at 2.15 Å, 4 Ba at 2.84 Å
Volume 259.2 Å³ per formula unit, formation energy -742 kcal/mol

---

### LiMnF3
Space group Cmcm (No. 63), 20 atoms in the conventional cell
Cell: a = 2.962 Å, b = 9.459 Å, c = 6.952 Å
Li ×4; neighbours 6 F at 1.93–2.06 Å
Mn ×4; neighbours 8 F at 2.11–2.41 Å
F ×8; neighbours 2 Li at 2.06 Å, 3 Mn at 2.21–2.41 Å
F ×4; neighbours 2 Li at 1.93 Å, 2 Mn at 2.11 Å
Volume 48.7 Å³ per formula unit, formation energy -348 kcal/mol

---

### MgV2H8P2O14
Space group I4/m (No. 87), 54 atoms in the conventional cell
Cell: a = 6.236 Å, c = 13.368 Å
Mg ×2; neighbours 6 O at 2.05–2.11 Å
V ×4; neighbours 5 O at 1.60–1.97 Å
P ×4; neighbours 4 O at 1.53 Å
H ×16; neighbours 1 O at 0.97 Å
O ×16; neighbours 1 P at 1.53 Å, 1 V at 1.97 Å
O ×8; neighbours 2 H at 0.97 Å, 1 Mg at 2.05 Å
O ×4; neighbours 1 V at 1.60 Å, 1 Mg at 2.11 Å
Volume 260.0 Å³ per formula unit, formation energy -1245 kcal/mol

---

### Na3AlZr3P6O24
Space group P1 (No. 1), 111 atoms in the conventional cell
Cell: a = 8.709 Å, b = 8.710 Å, c = 22.196 Å, α = 90.00 °, β = 89.72 °, γ = 60.18 °
Na: neighbours 6 to 8 O at 2.31–2.87 Å
Zr: neighbours 6 O at 1.98–2.13 Å
Al: neighbours 6 O at 1.85–2.01 Å
P: neighbours 4 O at 1.50–1.56 Å
O: neighbours 1 P at 1.50–1.56 Å, 0 to 1 Al at 1.85–2.01 Å, 0 to 2 Na at 2.31–2.87 Å, 0 to 1 Zr at 1.98–2.13 Å
Volume 486.9 Å³ per formula unit, formation energy -2540 kcal/mol

---

## Reaction energies between solids at 0 K

2 BaI2 + YI3 -> Ba2YI7   0.35 ± 0.07 eV
WO3 + H2O -> WH2O4   0.07 ± 0.2 eV
BeF2 + 2 CsF -> Cs2BeF4   -1.26 ± 0.05 eV
Na2O + 9 H2O -> 2 NaH9O5   -2.17 ± 1 eV

---

## Lowest-energy products of mixtures of solids, 0 K

BaI2 + Ni: no products of lower energy found

CaF2 + TlF: no products of lower energy found

---

## Polymorphs of BaCaI4 (±4 kJ/mol)

A) P-1, 252.2 Å³ per formula unit, energy above the lowest 10.4 kJ/mol
   Ba: 7 I at 3.38–3.49 Å
   Ca: 7 I at 3.13–3.54 Å
   I: 3 Ca at 3.25–3.54 Å, 1 Ba at 3.49 Å
   I: 1 Ca at 3.21 Å, 3 Ba at 3.46–3.49 Å
   I: 1 Ca at 3.13 Å, 2 Ba at 3.38 Å
   I: 2 Ca at 3.16–3.22 Å, 1 Ba at 3.43 Å

B) C2/c, 256.7 Å³ per formula unit, energy above the lowest 0.0 kJ/mol
   Ba: 8 I at 3.41–3.69 Å
   Ca: 6 I at 3.05–3.21 Å
   I: 2 Ca at 3.14–3.21 Å, 2 Ba at 3.57–3.69 Å
   I: 1 Ca at 3.05 Å, 2 Ba at 3.41–3.49 Å

C) Pnma, 286.6 Å³ per formula unit, energy above the lowest 29.4 kJ/mol
   Ba: 6 I at 3.37–3.41 Å
   Ca: 6 I at 3.10–3.16 Å
   I: 1 Ca at 3.10 Å, 2 Ba at 3.37 Å
   I: 2 Ca at 3.15 Å, 1 Ba at 3.41 Å
   I: 2 Ca at 3.15 Å, 1 Ba at 3.41 Å

D) Cmm2, 286.8 Å³ per formula unit, energy above the lowest 29.4 kJ/mol
   Ba: 6 I at 3.38–3.41 Å
   Ca: 6 I at 3.10–3.16 Å
   I: 1 Ca at 3.10 Å, 2 Ba at 3.38 Å
   I: 2 Ca at 3.15 Å, 1 Ba at 3.41 Å

---

## Reaction energies between solids at 0 K

2 BaI2 + HfBr4 = 2 BaBr2 + HfI4   -0.64 ± 0.08 eV
NaCl + KI = NaI + KCl   0.15 ± 0.03 eV
Na2O + CaS = Na2S + CaO   -1.22 ± 0.11 eV
3 MgI2 + 2 LaN = Mg3N2 + 2 LaI3   -1.42 ± 0.4 eV
MgI2 + CaS = MgS + CaI2   -0.33 ± 0.11 eV
3 Ag2O + Nd2S3 = 3 Ag2S + Nd2O3   -6.46 ± 0.3 eV
Sc2O3 + 2 NdBr3 = 2 ScBr3 + Nd2O3   3.91 ± 0.2 eV
6 RbBr + Al2Te3 = 3 Rb2Te + 2 AlBr3   6.12 ± 0.5 eV
GaBr3 + LuI3 = GaI3 + LuBr3   -0.64 ± 0.06 eV
3 MgS + 2 GdCl3 = 3 MgCl2 + Gd2S3   -0.46 ± 0.3 eV